Polymorphs of NaLiTi3O7 (calculated, from a machine-learned potential, ±7 meV/atom)

a) Fmmm, 130.5 Å³ per formula unit, relative energy 0 meV/atom
   Na: 11 O at 2.28–2.92 Å
   Li: 4 O at 1.99–2.02 Å
   Ti: 6 O at 1.84–2.09 Å, 1 to 2 Ti at 2.84 Å
   O: 2 to 3 Ti at 1.84–2.09 Å, 0 to 1 Li at 1.99–2.02 Å, 0 to 3 Na at 2.28–2.92 Å

b) Cmce, 130.5 Å³ per formula unit, relative energy 0 meV/atom
   Na: 11 O at 2.28–2.93 Å
   Li: 4 O at 1.99–2.02 Å
   Ti: 6 O at 1.84–2.09 Å, 1 to 2 Ti at 2.84 Å
   O: 2 to 3 Ti at 1.84–2.09 Å, 0 to 1 Li at 1.99–2.02 Å, 0 to 3 Na at 2.28–2.93 Å

c) Cmme, 130.5 Å³ per formula unit, relative energy 0 meV/atom
   Na: 11 O at 2.28–2.93 Å
   Li: 4 O at 1.99–2.02 Å
   Ti: 6 O at 1.84–2.09 Å, 1 to 2 Ti at 2.84 Å
   O: 2 to 3 Ti at 1.84–2.09 Å, 0 to 1 Li at 1.99–2.02 Å, 0 to 3 Na at 2.28–2.93 Å


Polymorphs of NaLu3 (±0.6 kcal/mol)

A) Fm-3m, 118.1 Å³ per formula unit, energy above the lowest 0.0 kcal/mol; a = 7.788 Å
   Na (0.500, 0.000, 0.000): 14 Lu at 3.37–3.89 Å
   Lu (0.750, 0.750, 0.750): 4 Na at 3.37 Å, 10 Lu at 3.37–3.89 Å
   Lu (0.500, 0.500, 0.000): 8 Lu at 3.37 Å, 6 Na at 3.89 Å

B) I4/mmm, 120.5 Å³ per formula unit, energy above the lowest 0.8 kcal/mol; a = 4.831 Å, c = 10.330 Å
   Na (0.500, 0.500, 0.500): 12 Lu at 3.42–3.54 Å
   Lu (0.000, 0.500, 0.250): 8 Lu at 3.42–3.54 Å, 4 Na at 3.54 Å
   Lu (0.500, 0.500, 0.000): 4 Na at 3.42 Å, 8 Lu at 3.54 Å